Crystal structures (calculated, machine-learned potential, ±0.7 kcal/mol per atom)

### AgAlCr4S8
Space group F-43m (No. 216), 56 atoms in the conventional cell
Cell: a = 10.031 Å
Al ×4 at 0.2500 0.2500 0.7500
Cr ×16 at 0.6282 0.1282 0.8718
Ag ×4 at 0.0000 0.0000 0.0000
S ×16 at 0.3819 0.3819 0.6181
S ×16 at 0.8611 0.3611 0.6389
Volume 252.4 Å³ per formula unit, formation energy -304 kcal/mol
Same arrangement of atoms: ZnCoCr4O8, Co4CuNiS8, CuCr4GaSe8, CuCr4FeSe8

---

### Na2FeO3
Space group P1 (No. 1), 24 atoms in the conventional cell
Cell: a = 5.231 Å, b = 5.593 Å, c = 9.242 Å, α = 90.95 °, β = 91.65 °, γ = 108.11 °
Na ×1 at 0.9963 0.5007 0.5045
Na ×1 at 0.5159 0.5106 0.9908
Na ×1 at 0.0064 0.0023 0.9987
Na ×1 at 0.5008 0.0053 0.4992
Na ×1 at 0.0142 0.5154 0.8441
Na ×1 at 0.4937 0.4943 0.3387
Na ×1 at 0.9935 0.4814 0.1630
Na ×1 at 0.5023 0.5075 0.6564
Fe ×1 at 0.5164 0.0239 0.8211
Fe ×1 at 0.9981 0.0122 0.6663
Fe ×1 at 0.9997 0.9842 0.3361
Fe ×1 at 0.5007 0.9879 0.1632
O ×1 at 0.8017 0.7992 0.4873
O ×1 at 0.2937 0.7776 0.0288
O ×1 at 0.1890 0.2013 0.4852
O ×1 at 0.6910 0.1990 0.9943
O ×1 at 0.7693 0.2327 0.6806
O ×1 at 0.2437 0.1758 0.1973
O ×1 at 0.7491 0.1831 0.3062
O ×1 at 0.2792 0.2140 0.8155
O ×1 at 0.2099 0.7826 0.3280
O ×1 at 0.7340 0.8133 0.8123
O ×1 at 0.2591 0.8061 0.6931
O ×1 at 0.7422 0.7894 0.1893
Volume 64.2 Å³ per formula unit, formation energy -226 kcal/mol